Crystal structures (computed, from a machine-learned potential, ±0.05 eV per atom)

### LiCo2P5O15
Space group Pc (No. 7), 46 atoms in the conventional cell
Cell: a = 5.192 Å, b = 8.258 Å, c = 13.151 Å, β = 106.73 °
Li ×2 at 0.0347 0.0032 0.5207; neighbours 5 O at 1.96–2.22 Å
Co ×2 at 0.0633 0.6902 0.4647; neighbours 6 O at 1.98–2.18 Å
Co ×2 at 0.9365 0.6889 0.0322; neighbours 6 O at 1.98–2.13 Å
P ×2 at 0.6387 0.1784 0.1090; neighbours 4 O at 1.48–1.60 Å
P ×2 at 0.3696 0.8235 0.8939; neighbours 4 O at 1.48–1.61 Å
P ×2 at 0.4872 0.5128 0.1394; neighbours 4 O at 1.47–1.58 Å
P ×2 at 0.5134 0.4886 0.8608; neighbours 4 O at 1.47–1.58 Å
P ×2 at 0.0025 0.0562 0.7496; neighbours 4 O at 1.48–1.61 Å
O ×2 at 0.8375 0.8114 0.5473; neighbours 1 P at 1.49 Å, 1 Li at 1.97 Å, 1 Co at 2.07 Å
O ×2 at 0.7520 0.9349 0.7091; neighbours 2 P at 1.58–1.61 Å
O ×2 at 0.6544 0.8648 0.9474; neighbours 1 P at 1.48 Å, 1 Co at 2.13 Å, 1 Li at 2.22 Å
O ×2 at 0.8086 0.4856 0.4127; neighbours 1 P at 1.50 Å, 2 Co at 2.09–2.13 Å
O ×2 at 0.6377 0.3458 0.1706; neighbours 2 P at 1.58–1.60 Å
O ×2 at 0.3617 0.6555 0.8314; neighbours 2 P at 1.58–1.61 Å
O ×2 at 0.2544 0.9378 0.7945; neighbours 2 P at 1.58–1.60 Å
O ×2 at 0.0527 0.8644 0.1553; neighbours 1 P at 1.49 Å, 1 Li at 2.06 Å, 1 Co at 2.13 Å
O ×2 at 0.1749 0.1861 0.4575; neighbours 1 P at 1.49 Å, 1 Li at 1.96 Å, 1 Co at 2.06 Å
O ×2 at 0.1939 0.4871 0.0837; neighbours 1 P at 1.50 Å, 2 Co at 2.11 Å
O ×2 at 0.9511 0.8503 0.3377; neighbours 1 P at 1.48 Å, 1 Co at 2.08 Å
O ×2 at 0.4929 0.5884 0.2497; neighbours 2 P at 1.57 Å
O ×2 at 0.3713 0.6185 0.4155; neighbours 1 P at 1.47 Å, 1 Co at 1.98 Å
O ×2 at 0.6400 0.3801 0.5892; neighbours 1 P at 1.47 Å, 1 Co at 1.98 Å
O ×2 at 0.3556 0.8650 0.5537; neighbours 1 P at 1.48 Å, 1 Li at 1.96 Å, 1 Co at 2.18 Å
Volume 270.0 Å³ per formula unit, formation energy −53.15 eV per formula unit

---

### Zn2MoTeO7
Space group P2_1 (No. 4), 22 atoms in the conventional cell
Cell: a = 5.164 Å, b = 8.352 Å, c = 7.223 Å, β = 99.39 °
Zn ×2 at 0.4489 0.4611 0.9895; neighbours 4 O at 1.93–1.98 Å
Zn ×2 at 0.0214 0.6407 0.2596; neighbours 6 O at 2.03–2.16 Å
Te ×2 at 0.0161 0.7485 0.8542; neighbours 3 O at 1.87 Å
Mo ×2 at 0.5757 0.4694 0.5150; neighbours 4 O at 1.75–1.79 Å
O ×2 at 0.2037 0.9413 0.8645; neighbours 1 Te at 1.87 Å, 2 Zn at 1.93–2.14 Å
O ×2 at 0.2546 0.6520 0.0471; neighbours 1 Te at 1.88 Å, 2 Zn at 1.96–2.10 Å
O ×2 at 0.2878 0.4441 0.3418; neighbours 1 Mo at 1.79 Å, 1 Zn at 2.16 Å
O ×2 at 0.8111 0.7900 0.0412; neighbours 1 Te at 1.88 Å, 2 Zn at 1.95–2.16 Å
O ×2 at 0.7722 0.6236 0.4483; neighbours 1 Mo at 1.76 Å, 1 Zn at 2.03 Å
O ×2 at 0.7584 0.2917 0.5489; neighbours 1 Mo at 1.75 Å, 1 Zn at 2.07 Å
O ×2 at 0.4932 0.5277 0.7330; neighbours 1 Mo at 1.77 Å, 1 Zn at 1.98 Å
Volume 153.7 Å³ per formula unit, formation energy −19.05 eV per formula unit

---

### Li2La2Si3
Space group Cmcm (No. 63), 28 atoms in the conventional cell
Cell: a = 4.481 Å, b = 18.760 Å, c = 6.866 Å
Li ×8 at 0.0000 0.6873 0.4382; neighbours 1 Li at 2.58 Å, 4 Si at 2.62–2.76 Å, 5 La at 3.14–3.62 Å
La ×4 at 0.0000 0.9478 0.7500; neighbours 9 Si at 3.14–3.26 Å, 4 Li at 3.62 Å, 7 La at 3.95–4.48 Å
La ×4 at 0.5000 0.6598 0.7500; neighbours 6 Li at 3.14 Å, 8 Si at 3.18–3.61 Å, 5 La at 3.98–4.48 Å
Si ×8 at 0.0000 0.5570 0.9236; neighbours 2 Si at 2.38 Å, 1 Li at 2.62 Å, 6 La at 3.17–3.26 Å
Si ×4 at 0.0000 0.7803 0.7500; neighbours 6 Li at 2.66–2.76 Å, 5 La at 3.14–3.61 Å
Volume 144.3 Å³ per formula unit, formation energy −4.61 eV per formula unit

---

### HgH12C2N6I4
Space group P-1 (No. 2), 50 atoms in the conventional cell
Cell: a = 8.790 Å, b = 8.876 Å, c = 11.972 Å, α = 104.15 °, β = 96.44 °, γ = 118.47 °
Hg ×2 at 0.3392 0.1172 0.2320; neighbours 4 I at 2.76–2.83 Å
H ×2 at 0.3416 0.6832 0.4804; neighbours 1 N at 1.01 Å
H ×2 at 0.5453 0.3691 0.0514; neighbours 1 N at 1.01 Å
H ×2 at 0.0678 0.2300 0.9338; neighbours 1 N at 1.01 Å
H ×2 at 0.4617 0.7612 0.0842; neighbours 1 N at 1.01 Å
H ×2 at 0.0433 0.3052 0.6193; neighbours 1 N at 1.01 Å
H ×2 at 0.1819 0.6169 0.7038; neighbours 1 N at 1.01 Å
H ×2 at 0.2514 0.6274 0.1838; neighbours 1 N at 1.01 Å
H ×2 at 0.0619 0.7231 0.6923; neighbours 1 N at 1.01 Å
H ×2 at 0.1802 0.8235 0.4627; neighbours 1 N at 1.01 Å
H ×2 at 0.2387 0.4484 0.4126; neighbours 1 N at 1.01 Å
H ×2 at 0.0682 0.4053 0.1116; neighbours 1 N at 1.01 Å
H ×2 at 0.2347 0.3270 0.8643; neighbours 1 N at 1.01 Å
C ×2 at 0.0807 0.5522 0.3866; neighbours 3 N at 1.32 Å
C ×2 at 0.2555 0.4976 0.0209; neighbours 3 N at 1.33 Å
I ×2 at 0.0675 0.0664 0.3443; neighbours 1 Hg at 2.78 Å
I ×2 at 0.4705 0.0264 0.6762; neighbours 1 Hg at 2.82 Å
I ×2 at 0.7750 0.0480 0.0138; neighbours 1 Hg at 2.76 Å
I ×2 at 0.5721 0.4981 0.2947; neighbours 1 Hg at 2.83 Å
N ×2 at 0.0617 0.6070 0.6853; neighbours 2 H at 1.01 Å, 1 C at 1.33 Å
N ×2 at 0.4126 0.6362 0.0238; neighbours 2 H at 1.01 Å, 1 C at 1.33 Å
N ×2 at 0.1739 0.3425 0.9290; neighbours 2 H at 1.01 Å, 1 C at 1.33 Å
N ×2 at 0.0716 0.7011 0.4124; neighbours 2 H at 1.01 Å, 1 C at 1.32 Å
N ×2 at 0.2323 0.5621 0.4291; neighbours 2 H at 1.01 Å, 1 C at 1.33 Å
N ×2 at 0.1803 0.5149 0.1098; neighbours 2 H at 1.01 Å, 1 C at 1.33 Å
Volume 383.5 Å³ per formula unit, formation energy −7.90 eV per formula unit

---

### Ga3Se
Space group Pm-3m (No. 221), 4 atoms in the conventional cell
Cell: a = 4.339 Å
Ga ×3 at 0.0000 0.5000 0.5000
Se ×1 at 0.0000 0.0000 0.0000
Volume 81.7 Å³ per formula unit, formation energy −0.11 eV per formula unit

---

### Li3MnTi4O12
Space group P1 (No. 1), 20 atoms in the conventional cell
Cell: a = 4.956 Å, b = 5.381 Å, c = 7.327 Å, α = 95.82 °, β = 90.05 °, γ = 91.38 °
Li ×1 at 0.4953 0.0478 0.2121; neighbours 6 O at 1.94–2.36 Å
Li ×1 at 0.0039 0.5833 0.2350; neighbours 5 O at 1.95–2.29 Å
Li ×1 at 0.5007 0.0435 0.7213; neighbours 6 O at 1.94–2.45 Å
Ti ×1 at 0.0107 0.0201 0.0147; neighbours 6 O at 1.79–2.27 Å
Ti ×1 at 0.4871 0.4779 0.4891; neighbours 6 O at 1.78–2.18 Å
Ti ×1 at 0.9781 0.0118 0.4917; neighbours 6 O at 1.80–2.19 Å, 1 Mn at 2.80 Å
Ti ×1 at 0.5369 0.4853 0.0138; neighbours 6 O at 1.76–2.17 Å
Mn ×1 at 0.9995 0.6112 0.7076; neighbours 6 O at 1.74–1.98 Å, 1 Ti at 2.80 Å
O ×1 at 0.2853 0.7706 0.5885; neighbours 1 Mn at 1.90 Å, 2 Ti at 1.96–2.19 Å, 1 Li at 1.97 Å
O ×1 at 0.1211 0.9573 0.2618; neighbours 2 Ti at 1.83–1.96 Å, 2 Li at 1.95–2.07 Å
O ×1 at 0.3300 0.1480 0.9536; neighbours 2 Ti at 1.79–2.07 Å, 2 Li at 1.94–2.19 Å
O ×1 at 0.1672 0.3108 0.5982; neighbours 2 Ti at 1.94–2.01 Å, 1 Mn at 1.94 Å, 1 Li at 2.45 Å
O ×1 at 0.8253 0.2998 0.0861; neighbours 2 Ti at 1.81–1.87 Å, 2 Li at 1.97–2.35 Å
O ×1 at 0.3716 0.4697 0.2579; neighbours 2 Ti at 1.78–1.98 Å, 2 Li at 1.95–2.36 Å
O ×1 at 0.6735 0.4663 0.7570; neighbours 1 Mn at 1.83 Å, 2 Ti at 1.99–2.18 Å, 1 Li at 2.40 Å
O ×1 at 0.1681 0.6361 0.9166; neighbours 1 Mn at 1.74 Å, 2 Ti at 2.17–2.27 Å
O ×1 at 0.8230 0.6541 0.4714; neighbours 2 Ti at 1.91–2.05 Å, 1 Li at 1.96 Å, 1 Mn at 1.98 Å
O ×1 at 0.6897 0.7807 0.0767; neighbours 2 Ti at 1.76–2.10 Å, 2 Li at 1.94–2.29 Å
O ×1 at 0.8767 0.9380 0.7622; neighbours 1 Mn at 1.88 Å, 2 Ti at 1.97–2.12 Å, 1 Li at 1.99 Å
O ×1 at 0.6561 0.1467 0.4553; neighbours 2 Ti at 1.80–1.98 Å, 2 Li at 1.97–2.21 Å
Volume 194.3 Å³ per formula unit, formation energy −54.63 eV per formula unit

---

### AlCNO5
Space group Cmcm (No. 63), 32 atoms in the conventional cell
Cell: a = 6.861 Å, b = 11.080 Å, c = 6.378 Å
Al ×4 at 0.0000 0.5000 0.5000; neighbours 6 O at 1.84–1.89 Å
C ×4 at 0.0000 0.2872 0.2500; neighbours 3 O at 1.25–1.31 Å
N ×4 at 0.0000 0.8856 0.2500
O ×4 at 0.0000 0.1685 0.2500; neighbours 1 C at 1.31 Å
O ×8 at 0.0000 0.3341 0.4279; neighbours 1 C at 1.25 Å, 1 Al at 1.89 Å
O ×8 at 0.3840 0.0421 0.2500; neighbours 2 Al at 1.84 Å
Volume 121.2 Å³ per formula unit, formation energy −4.80 eV per formula unit

---

### SrCuLaSe3
Space group Pnma (No. 62), 24 atoms in the conventional cell
Cell: a = 8.428 Å, b = 4.253 Å, c = 16.510 Å
Sr ×4 at 0.5900 0.7500 0.2148; neighbours 8 Se at 3.08–4.04 Å
La ×4 at 0.7551 0.7500 0.9589; neighbours 7 Se at 2.98–3.18 Å
Cu ×4 at 0.6211 0.7500 0.6345; neighbours 4 Se at 2.47 Å
Se ×4 at 0.8801 0.7500 0.5649; neighbours 1 Cu at 2.47 Å, 3 La at 2.98–3.18 Å, 2 Sr at 3.27 Å
Se ×4 at 0.6801 0.7500 0.7810; neighbours 1 Cu at 2.47 Å, 1 La at 3.00 Å, 4 Sr at 3.08–3.12 Å
Se ×4 at 0.5093 0.7500 0.4033; neighbours 2 Cu at 2.47 Å, 3 La at 3.05–3.12 Å, 2 Sr at 3.19–4.04 Å
Volume 148.0 Å³ per formula unit, formation energy −11.05 eV per formula unit